# Relaxed crystal structure (computed, ±0.03 eV/atom)

CaTiSiO5
Space group P2_1/c (No. 14), 32 atoms in the conventional cell
Cell: a = 6.536 Å, b = 8.679 Å, c = 7.045 Å, β = 113.92 °
Ca ×4 at 0.7513 0.9179 0.7400; neighbours 8 O at 2.26–3.14 Å
Ti ×4 at 0.7506 0.2549 0.4843; neighbours 6 O at 1.75–2.02 Å
Si ×4 at 0.2512 0.0676 0.7520; neighbours 4 O at 1.63 Å
O ×4 at 0.6468 0.4607 0.8802; neighbours 1 Si at 1.64 Å, 1 Ti at 2.02 Å, 2 Ca at 2.42–2.57 Å
O ×4 at 0.8529 0.0381 0.1170; neighbours 1 Si at 1.63 Å, 1 Ti at 2.01 Å, 2 Ca at 2.40–2.67 Å
O ×4 at 0.4367 0.3157 0.4124; neighbours 1 Si at 1.63 Å, 1 Ti at 1.98 Å, 1 Ca at 2.39 Å
O ×4 at 0.7505 0.3217 0.2499; neighbours 2 Ti at 1.75–1.99 Å, 1 Ca at 2.26 Å
O ×4 at 0.0662 0.3160 0.0904; neighbours 1 Si at 1.63 Å, 1 Ti at 1.99 Å, 2 Ca at 2.41–3.14 Å
Volume 91.3 Å³ per formula unit, formation energy -3.389 eV/atom